# Relaxed crystal structures (computed, machine-learned potential, ±0.03 eV/atom)

Mg6HfSiO8
Space group P1 (No. 1), 16 atoms in the conventional cell
Cell: a = 4.199 Å, b = 4.239 Å, c = 10.426 Å, α = 87.62 °, β = 86.55 °, γ = 87.76 °
Hf ×1 at 0.9611 0.9515 0.4892; neighbours 6 O at 1.94–2.17 Å
Mg ×1 at 0.5394 0.5161 0.0205; neighbours 6 O at 2.00–2.28 Å
Mg ×1 at 0.4685 0.4613 0.4269; neighbours 5 O at 2.00–2.14 Å
Mg ×1 at 0.0466 0.5636 0.8136; neighbours 4 O at 2.06–2.24 Å
Mg ×1 at 0.9980 0.4681 0.2159; neighbours 6 O at 2.11–2.54 Å
Mg ×1 at 0.5798 0.0477 0.8108; neighbours 4 O at 2.07–2.30 Å
Mg ×1 at 0.5113 0.9826 0.2252; neighbours 6 O at 2.08–2.40 Å
Si ×1 at 0.0464 0.0524 0.0076; neighbours 2 O at 1.70–1.73 Å
O ×1 at 0.9304 0.9032 0.6751; neighbours 1 Hf at 1.94 Å, 2 Mg at 2.06 Å
O ×1 at 0.9956 0.9471 0.2827; neighbours 1 Hf at 2.15 Å, 4 Mg at 2.15–2.29 Å
O ×1 at 0.5355 0.5420 0.8290; neighbours 5 Mg at 2.00–2.16 Å
O ×1 at 0.4955 0.4792 0.2348; neighbours 6 Mg at 2.00–2.23 Å
O ×1 at 0.0092 0.6548 0.0242; neighbours 1 Si at 1.70 Å, 4 Mg at 2.08–2.28 Å
O ×1 at 0.9638 0.4473 0.4601; neighbours 2 Hf at 2.11–2.17 Å, 3 Mg at 2.13–2.54 Å
O ×1 at 0.4524 0.0250 0.0284; neighbours 1 Si at 1.73 Å, 4 Mg at 2.08–2.30 Å
O ×1 at 0.4664 0.9584 0.4562; neighbours 2 Hf at 2.12 Å, 3 Mg at 2.14–2.40 Å
Volume 184.9 Å³ per formula unit, formation energy -2.597 eV/atom

Mg14HfSiO16
Space group Pm (No. 6), 32 atoms in the conventional cell
Cell: a = 4.239 Å, b = 8.853 Å, c = 8.417 Å, β = 90.34 °
Hf ×1 at 0.0032 0.5000 0.5023; neighbours 6 O at 2.00–2.21 Å
Mg ×1 at 0.9795 0.0000 0.0032; neighbours 6 O at 1.88–2.21 Å
Mg ×1 at 0.9923 0.0000 0.4993; neighbours 6 O at 2.02–2.22 Å
Mg ×1 at 0.5178 0.5000 0.7708; neighbours 6 O at 2.04–2.24 Å
Mg ×1 at 0.5037 0.5000 0.2183; neighbours 6 O at 2.04–2.45 Å
Mg ×1 at 0.4911 0.0000 0.7522; neighbours 6 O at 2.09–2.19 Å
Mg ×1 at 0.4886 0.0000 0.2481; neighbours 6 O at 2.08–2.23 Å
Mg ×2 at 0.4788 0.2414 0.9993; neighbours 6 O at 2.05–2.46 Å
Mg ×2 at 0.4947 0.2404 0.5001; neighbours 6 O at 2.07–2.30 Å
Mg ×2 at 0.9930 0.2359 0.7615; neighbours 6 O at 2.03–2.34 Å
Mg ×2 at 0.9899 0.2431 0.2388; neighbours 6 O at 2.03–2.28 Å
Si ×1 at 0.0804 0.5000 0.9832; neighbours 2 O at 1.65–2.00 Å
O ×2 at 0.9578 0.2124 0.0008; neighbours 5 Mg at 1.88–2.22 Å
O ×2 at 0.9950 0.2504 0.5016; neighbours 5 Mg at 2.12–2.22 Å, 1 Hf at 2.21 Å
O ×2 at 0.4949 0.2479 0.7464; neighbours 6 Mg at 2.07–2.24 Å
O ×2 at 0.4907 0.2521 0.2531; neighbours 6 Mg at 2.08–2.23 Å
O ×1 at 0.6933 0.5000 0.9967; neighbours 1 Si at 1.65 Å, 4 Mg at 2.04–2.46 Å
O ×1 at 0.5036 0.5000 0.5096; neighbours 2 Hf at 2.12 Å, 4 Mg at 2.20–2.45 Å
O ×1 at 0.4705 0.0000 0.0006; neighbours 6 Mg at 2.08–2.16 Å
O ×1 at 0.4921 0.0000 0.4994; neighbours 6 Mg at 2.11 Å
O ×1 at 0.0141 0.5000 0.7478; neighbours 1 Si at 2.00 Å, 1 Hf at 2.07 Å, 4 Mg at 2.11–2.34 Å
O ×1 at 0.9993 0.5000 0.2648; neighbours 1 Hf at 2.00 Å, 4 Mg at 2.13–2.28 Å
O ×1 at 0.9916 0.0000 0.7407; neighbours 6 Mg at 2.03–2.21 Å
O ×1 at 0.9890 0.0000 0.2596; neighbours 6 Mg at 2.02–2.16 Å
Volume 315.8 Å³ per formula unit, formation energy -2.804 eV/atom

Mg14HfSiO16
Space group Cm (No. 8), 64 atoms in the conventional cell
Cell: a = 12.050 Å, b = 12.207 Å, c = 4.291 Å, β = 90.29 °
Hf ×2 at 0.9805 0.5000 0.9944; neighbours 6 O at 2.15–2.33 Å
Mg ×4 at 0.7556 0.7545 0.9952; neighbours 6 O at 1.97–2.15 Å
Mg ×4 at 0.3754 0.3768 0.5014; neighbours 6 O at 2.05–2.16 Å
Mg ×4 at 0.6237 0.6221 0.4933; neighbours 6 O at 2.04–2.29 Å
Mg ×4 at 0.1280 0.6301 0.4952; neighbours 6 O at 2.06–2.25 Å
Mg ×4 at 0.8691 0.3674 0.4942; neighbours 6 O at 2.05–2.25 Å
Mg ×2 at 0.2365 0.5000 0.9969; neighbours 6 O at 2.05–2.15 Å
Mg ×4 at 0.0130 0.2418 0.9956; neighbours 6 O at 1.96–2.34 Å
Mg ×2 at 0.7340 0.5000 0.9939; neighbours 4 O at 2.02–2.16 Å
Si ×2 at 0.4704 0.5000 0.0159; neighbours 3 O at 1.65–1.83 Å
O ×4 at 0.3703 0.6121 0.9989; neighbours 1 Si at 1.83 Å, 5 Mg at 2.11–2.34 Å
O ×4 at 0.1249 0.3733 0.9951; neighbours 5 Mg at 2.05–2.15 Å, 1 Hf at 2.33 Å
O ×4 at 0.6420 0.3612 0.9885; neighbours 5 Mg at 1.97–2.19 Å
O ×4 at 0.8891 0.6539 0.9941; neighbours 4 Mg at 1.96–2.18 Å, 1 Hf at 2.18 Å
O ×2 at 0.2462 0.5000 0.4963; neighbours 6 Mg at 2.13–2.16 Å
O ×4 at 0.0046 0.2425 0.4941; neighbours 6 Mg at 2.05–2.23 Å
O ×2 at 0.7398 0.5000 0.4917; neighbours 6 Mg at 2.04–2.25 Å
O ×2 at 0.4941 0.5000 0.6377; neighbours 1 Si at 1.65 Å, 4 Mg at 2.15–2.25 Å
O ×4 at 0.2556 0.2573 0.4939; neighbours 6 Mg at 2.05–2.29 Å
O ×2 at 0.9957 0.5000 0.4946; neighbours 2 Hf at 2.15 Å, 4 Mg at 2.22–2.25 Å
Volume 315.6 Å³ per formula unit, formation energy -2.810 eV/atom

Mg6HfSnO8
Space group P1 (No. 1), 16 atoms in the conventional cell
Cell: a = 5.322 Å, b = 5.697 Å, c = 6.983 Å, α = 88.30 °, β = 87.82 °, γ = 83.79 °
Hf ×1 at 0.0248 0.0415 0.4815; neighbours 4 O at 1.95–2.03 Å
Mg ×1 at 0.5854 0.4629 0.9998; neighbours 4 O at 1.96–2.01 Å
Mg ×1 at 0.6213 0.6264 0.5182; neighbours 6 O at 2.03–2.25 Å
Mg ×1 at 0.0800 0.5614 0.7426; neighbours 4 O at 1.93–2.09 Å
Mg ×1 at 0.0790 0.5347 0.2514; neighbours 4 O at 1.95–2.13 Å
Mg ×1 at 0.5244 0.0874 0.7516; neighbours 4 O at 1.99–2.10 Å
Mg ×1 at 0.5211 0.9265 0.2247; neighbours 4 O at 1.94–2.10 Å
Sn ×1 at 0.0480 0.0991 0.0278; neighbours 3 O at 2.11–2.73 Å
O ×1 at 0.8369 0.8525 0.6798; neighbours 1 Hf at 2.03 Å, 3 Mg at 2.04–2.18 Å
O ×1 at 0.8618 0.8218 0.3134; neighbours 3 Mg at 1.95–2.24 Å, 1 Hf at 2.02 Å, 1 Sn at 2.73 Å
O ×1 at 0.4465 0.4560 0.7360; neighbours 4 Mg at 1.98–2.10 Å
O ×1 at 0.4334 0.5971 0.2373; neighbours 4 Mg at 1.95–2.25 Å
O ×1 at 0.9571 0.4754 0.9954; neighbours 3 Mg at 1.93–1.99 Å, 1 Sn at 2.15 Å
O ×1 at 0.9437 0.3880 0.5148; neighbours 1 Hf at 1.99 Å, 3 Mg at 2.07–2.13 Å
O ×1 at 0.6503 0.1134 0.0148; neighbours 3 Mg at 1.94–1.99 Å, 1 Sn at 2.11 Å
O ×1 at 0.3864 0.9559 0.5107; neighbours 1 Hf at 1.95 Å, 3 Mg at 2.05–2.14 Å
Volume 210.3 Å³ per formula unit, formation energy -2.653 eV/atom

Mg30HfSnO32
Space group P4/mmm (No. 123), 64 atoms in the conventional cell
Cell: a = 8.533 Å, c = 8.534 Å
Hf ×1 at 0.5000 0.5000 0.5000; neighbours 6 O at 2.00–2.22 Å
Mg ×2 at 0.5000 0.0000 0.0000; neighbours 6 O at 1.93–2.17 Å
Mg ×2 at 0.5000 0.0000 0.5000; neighbours 6 O at 2.05–2.15 Å
Mg ×1 at 0.0000 0.0000 0.0000; neighbours 6 O at 2.10–2.14 Å
Mg ×1 at 0.0000 0.0000 0.5000; neighbours 6 O at 2.12 Å
Mg ×8 at 0.5000 0.7612 0.2486; neighbours 6 O at 2.04–2.23 Å
Mg ×8 at 0.0000 0.7520 0.2502; neighbours 6 O at 2.12–2.15 Å
Mg ×4 at 0.7553 0.7553 0.0000; neighbours 6 O at 2.09–2.18 Å
Mg ×4 at 0.7536 0.7536 0.5000; neighbours 6 O at 2.10–2.16 Å
Sn ×1 at 0.5000 0.5000 0.0000; neighbours 6 O at 2.26–2.33 Å
O ×4 at 0.7733 0.5000 0.0000; neighbours 5 Mg at 1.93–2.18 Å, 1 Sn at 2.33 Å
O ×4 at 0.7601 0.5000 0.5000; neighbours 5 Mg at 2.05–2.16 Å, 1 Hf at 2.22 Å
O ×4 at 0.7541 0.0000 0.0000; neighbours 6 Mg at 2.09–2.17 Å
O ×4 at 0.7519 0.0000 0.5000; neighbours 6 Mg at 2.10–2.15 Å
O ×8 at 0.7495 0.7495 0.2499; neighbours 6 Mg at 2.13 Å
O ×2 at 0.5000 0.5000 0.2651; neighbours 1 Hf at 2.00 Å, 4 Mg at 2.23 Å, 1 Sn at 2.26 Å
O ×4 at 0.5000 0.0000 0.2534; neighbours 6 Mg at 2.04–2.16 Å
O ×2 at 0.0000 0.0000 0.2510; neighbours 6 Mg at 2.12–2.14 Å
Volume 621.4 Å³ per formula unit, formation energy -2.925 eV/atom

Mg14HfSnO16
Space group Pm (No. 6), 32 atoms in the conventional cell
Cell: a = 8.153 Å, b = 4.084 Å, c = 10.606 Å, β = 90.08 °
Hf ×1 at 0.4695 0.5000 0.9603; neighbours 5 O at 1.99–2.20 Å
Mg ×1 at 0.9962 0.5000 0.4810; neighbours 6 O at 2.03–2.13 Å
Mg ×1 at 0.5042 0.5000 0.4864; neighbours 5 O at 1.94–2.05 Å
Mg ×1 at 0.2483 0.0000 0.0856; neighbours 5 O at 1.95–2.23 Å
Mg ×1 at 0.7661 0.0000 0.0560; neighbours 4 O at 2.01–2.16 Å
Mg ×1 at 0.2510 0.0000 0.4914; neighbours 6 O at 2.04–2.24 Å
Mg ×1 at 0.7501 0.0000 0.5048; neighbours 5 O at 2.01–2.07 Å
Mg ×1 at 0.0040 0.0000 0.6795; neighbours 5 O at 2.04–2.07 Å
Mg ×1 at 0.4997 0.0000 0.7150; neighbours 5 O at 2.03–2.28 Å
Mg ×1 at 0.9967 0.0000 0.2743; neighbours 6 O at 2.05–2.30 Å
Mg ×1 at 0.5059 0.0000 0.3010; neighbours 5 O at 2.02–2.12 Å
Mg ×1 at 0.2469 0.5000 0.6962; neighbours 5 O at 1.99–2.18 Å
Mg ×1 at 0.7599 0.5000 0.7057; neighbours 5 O at 2.00–2.16 Å
Mg ×1 at 0.2550 0.5000 0.2839; neighbours 6 O at 2.04–2.20 Å
Mg ×1 at 0.7439 0.5000 0.2554; neighbours 5 O at 2.00–2.16 Å
Sn ×1 at 0.0308 0.5000 0.9281; neighbours 4 O at 2.47–2.81 Å
O ×1 at 0.0035 0.5000 0.6817; neighbours 5 Mg at 1.99–2.13 Å, 1 Sn at 2.62 Å
O ×1 at 0.5028 0.5000 0.7549; neighbours 4 Mg at 2.09–2.18 Å, 1 Hf at 2.20 Å
O ×1 at 0.9957 0.5000 0.2892; neighbours 5 Mg at 2.03–2.11 Å
O ×1 at 0.5064 0.5000 0.3037; neighbours 5 Mg at 1.94–2.06 Å
O ×1 at 0.2537 0.0000 0.6857; neighbours 5 Mg at 2.03–2.06 Å
O ×1 at 0.7513 0.0000 0.6999; neighbours 5 Mg at 2.04–2.07 Å
O ×1 at 0.2568 0.0000 0.2799; neighbours 6 Mg at 2.04–2.24 Å
O ×1 at 0.7447 0.0000 0.2516; neighbours 5 Mg at 2.02–2.08 Å
O ×1 at 0.0122 0.0000 0.0580; neighbours 3 Mg at 1.95–2.30 Å, 2 Sn at 2.47 Å
O ×1 at 0.4648 0.0000 0.9579; neighbours 2 Hf at 2.04 Å, 1 Mg at 2.23 Å
O ×1 at 0.9973 0.0000 0.4841; neighbours 6 Mg at 2.03–2.23 Å
O ×1 at 0.5037 0.0000 0.5004; neighbours 6 Mg at 2.01–2.28 Å
O ×1 at 0.2992 0.5000 0.0943; neighbours 1 Hf at 1.99 Å, 3 Mg at 2.04–2.09 Å, 1 Sn at 2.81 Å
O ×1 at 0.6784 0.5000 0.0582; neighbours 1 Hf at 1.99 Å, 3 Mg at 2.16 Å
O ×1 at 0.2553 0.5000 0.4913; neighbours 6 Mg at 2.03–2.20 Å
O ×1 at 0.7461 0.5000 0.5048; neighbours 5 Mg at 1.98–2.13 Å
Volume 353.1 Å³ per formula unit, formation energy -2.834 eV/atom